Polymorphs of SrCa7Mn6Cr2O21 (calculated, ±7 meV/atom)

a) P1, 441.0 Å³ per formula unit, energy above the lowest 7 meV/atom
   Sr: 7 to 11 O at 2.41–3.29 Å
   Ca: 7 to 11 O at 2.24–3.14 Å
   Mn: 4 to 6 O at 1.80–2.37 Å
   Cr: 4 to 6 O at 1.70–2.08 Å
   O: 0 to 2 Mn at 1.80–2.37 Å, 0 to 4 Ca at 2.24–3.14 Å, 0 to 3 Sr at 2.41–3.29 Å, 0 to 2 Cr at 1.70–2.08 Å
b) P1, 439.0 Å³ per formula unit, energy above the lowest 0 meV/atom
   Sr: 10 O at 2.47–3.32 Å
   Ca: 8 to 10 O at 2.28–3.12 Å
   Mn: 5 to 6 O at 1.86–2.49 Å
   Cr: 4 to 5 O at 1.72–1.99 Å
   O: 0 to 2 Cr at 1.72–1.99 Å, 0 to 2 Mn at 1.86–2.49 Å, 1 to 4 Ca at 2.28–3.12 Å, 0 to 1 Sr at 2.47–3.32 Å


Polymorphs of SrCa7Mn6Cr2O24 (±30 kJ/mol)

a) P1, 415.3 Å³ per formula unit, relative energy 0.0 kJ/mol
   Sr: 12 O at 2.40–3.07 Å
   Ca: 10 to 12 O at 2.31–3.15 Å
   Mn: 6 O at 1.86–1.93 Å
   Cr: 6 O at 1.83–1.98 Å
   O: 0 to 2 Cr at 1.83–1.98 Å, 1 to 4 Ca at 2.31–3.15 Å, 0 to 3 Sr at 2.40–3.07 Å, 0 to 2 Mn at 1.86–1.93 Å

b) P1, 415.2 Å³ per formula unit, relative energy 7.4 kJ/mol
   Sr: 12 O at 2.40–3.09 Å
   Ca: 12 O at 2.31–3.14 Å
   Mn: 6 O at 1.87–1.92 Å
   Cr: 6 O at 1.85–1.94 Å
   O: 0 to 2 Cr at 1.85–1.94 Å, 0 to 2 Mn at 1.87–1.92 Å, 3 to 4 Ca at 2.31–3.14 Å, 0 to 1 Sr at 2.40–3.09 Å


Polymorphs of SrCa7Mn6Ti2O20 (±7 meV/atom)

a) P1, 460.1 Å³ per formula unit, relative energy 0 meV/atom; a = 7.581 Å, b = 7.767 Å, c = 7.815 Å, α = 91.3 °, β = 90.1 °, γ = 90.0 °
   Sr: 8 O at 2.46–3.21 Å
   Ca: 7 to 8 O at 2.28–3.12 Å
   Ti: 4 O at 1.77–1.89 Å
   Mn: 5 to 6 O at 1.87–2.38 Å
   O: 0 to 2 Ti at 1.77–1.89 Å, 0 to 2 Mn at 1.87–2.38 Å, 1 to 4 Ca at 2.28–3.12 Å, 0 to 1 Sr at 2.46–3.21 Å
b) P1, 456.7 Å³ per formula unit, relative energy 12 meV/atom; a = 10.882 Å, b = 11.006 Å, c = 15.256 Å, α = 89.7 °, β = 89.4 °, γ = 89.9 °
   Sr: 8 to 9 O at 2.42–3.21 Å
   Ca: 7 to 10 O at 2.18–3.15 Å
   Ti: 4 to 6 O at 1.75–2.44 Å
   Mn: 3 to 6 O at 1.81–2.45 Å
   O: 0 to 2 Mn at 1.81–2.45 Å, 0 to 4 Ca at 2.18–3.15 Å, 0 to 3 Sr at 2.42–3.21 Å, 0 to 2 Ti at 1.75–2.44 Å


Polymorphs of SrCa7Mn6Ti2O21 (±20 kJ/mol)

A) P1, 449.9 Å³ per formula unit, relative energy 118.8 kJ/mol; a = 10.865 Å, b = 10.895 Å, c = 15.205 Å, α = 89.9 °, β = 89.4 °, γ = 89.5 °
   Sr: 7 to 11 O at 2.36–3.35 Å
   Ca: 7 to 11 O at 2.23–3.15 Å
   Ti: 4 to 6 O at 1.76–2.50 Å
   Mn: 4 to 6 O at 1.81–2.65 Å
   O: 0 to 2 Mn at 1.81–2.65 Å, 0 to 4 Ca at 2.23–3.15 Å, 0 to 2 Sr at 2.36–3.35 Å, 0 to 2 Ti at 1.76–2.50 Å

B) P1, 452.4 Å³ per formula unit, relative energy 0.0 kJ/mol; a = 7.468 Å, b = 7.707 Å, c = 7.863 Å, α = 89.8 °, β = 89.8 °, γ = 88.9 °
   Sr: 10 O at 2.49–3.22 Å
   Ca: 7 to 9 O at 2.33–3.01 Å
   Ti: 4 O at 1.77–1.87 Å
   Mn: 5 to 6 O at 1.86–2.53 Å
   O: 0 to 2 Ti at 1.77–1.87 Å, 1 to 4 Ca at 2.33–3.01 Å, 0 to 2 Mn at 1.86–2.53 Å, 0 to 1 Sr at 2.49–3.22 Å